# Crystal structures (computed, from a machine-learned potential, ±1.2 kcal/mol per atom)

### BaSrSmSbO6
Space group P-1 (No. 2), 20 atoms in the conventional cell
Cell: a = 5.934 Å, b = 5.943 Å, c = 8.382 Å, α = 89.66 °, β = 89.67 °, γ = 89.77 °
Ba ×2 at 0.9862 0.9957 0.2494
Sr ×2 at 0.4778 0.5038 0.2517
Sm ×1 at 0.0000 0.5000 0.0000
Sm ×1 at 0.5000 0.0000 0.5000
Sb ×1 at 0.5000 0.0000 0.0000
Sb ×1 at 0.0000 0.5000 0.5000
O ×2 at 0.7543 0.2119 0.9752
O ×2 at 0.2649 0.3011 0.5411
O ×2 at 0.2919 0.2559 0.9560
O ×2 at 0.7922 0.2415 0.5196
O ×2 at 0.0364 0.4488 0.2678
O ×2 at 0.4872 0.0705 0.2318
Volume 147.8 Å³ per formula unit, formation energy -686 kcal/mol

---

### Na16W3N4O12
Space group P1 (No. 1), 35 atoms in the conventional cell
Cell: a = 6.563 Å, b = 8.752 Å, c = 10.486 Å, α = 69.08 °, β = 79.70 °, γ = 75.61 °
Na ×1 at 0.1530 0.7554 0.6168
Na ×1 at 0.6178 0.2773 0.1427
Na ×1 at 0.5123 0.6024 0.1251
Na ×1 at 0.7671 0.3180 0.3480
Na ×1 at 0.7881 0.5018 0.5520
Na ×1 at 0.1971 0.9654 0.0113
Na ×1 at 0.7479 0.0286 0.9578
Na ×1 at 0.2805 0.4773 0.4437
Na ×1 at 0.8003 0.6983 0.9055
Na ×1 at 0.3219 0.1507 0.3913
Na ×1 at 0.6509 0.8468 0.6011
Na ×1 at 0.1835 0.3123 0.1140
Na ×1 at 0.9332 0.3906 0.8808
Na ×1 at 0.5170 0.8855 0.2051
Na ×1 at 0.4719 0.0650 0.7724
Na ×1 at 0.9940 0.5803 0.1980
W ×1 at 0.0373 0.0887 0.6662
W ×1 at 0.9491 0.9187 0.3153
W ×1 at 0.4497 0.4424 0.7989
N ×1 at 0.6057 0.6064 0.3527
N ×1 at 0.0341 0.1445 0.8127
N ×1 at 0.9156 0.8783 0.1685
N ×1 at 0.4671 0.3679 0.6611
O ×1 at 0.6520 0.5734 0.7510
O ×1 at 0.1756 0.0211 0.2748
O ×1 at 0.8523 0.9492 0.6987
O ×1 at 0.3253 0.4071 0.2490
O ×1 at 0.5281 0.8654 0.9899
O ×1 at 0.9915 0.2728 0.5157
O ×1 at 0.9876 0.7219 0.4601
O ×1 at 0.4981 0.2651 0.9574
O ×1 at 0.8486 0.4394 0.0939
O ×1 at 0.3026 0.9748 0.6262
O ×1 at 0.7018 0.0511 0.3590
O ×1 at 0.1818 0.5604 0.8186
Volume 542.3 Å³ per formula unit, formation energy -1145 kcal/mol

---

### MgY2S4
Space group Pnma (No. 62), 28 atoms in the conventional cell
Cell: a = 13.374 Å, b = 7.823 Å, c = 6.484 Å
Y ×4 at 0.5000 0.0000 0.0000
Y ×4 at 0.7309 0.7500 0.4919
Mg ×4 at 0.5970 0.2500 0.4203
S ×8 at 0.6708 0.0092 0.2352
S ×4 at 0.5690 0.7500 0.7433
S ×4 at 0.5904 0.2500 0.7859
Volume 169.6 Å³ per formula unit, formation energy -356 kcal/mol

---

### NaMnCPO7
Space group P-1 (No. 2), 44 atoms in the conventional cell
Cell: a = 4.940 Å, b = 6.005 Å, c = 18.398 Å, α = 84.37 °, β = 88.27 °, γ = 86.81 °
Na ×2 at 0.7864 0.8577 0.1112
Na ×2 at 0.2029 0.3960 0.3856
Mn ×2 at 0.2096 0.2768 0.1715
Mn ×2 at 0.7540 0.7482 0.3257
P ×2 at 0.2683 0.7535 0.2179
P ×2 at 0.6975 0.2649 0.2794
C ×2 at 0.3452 0.2531 0.0494
C ×2 at 0.6366 0.7458 0.4500
O ×2 at 0.5844 0.7570 0.0139
O ×2 at 0.0958 0.2984 0.0739
O ×2 at 0.5052 0.2165 0.1064
O ×2 at 0.1355 0.9692 0.1797
O ×2 at 0.2609 0.5859 0.1599
O ×2 at 0.5649 0.7859 0.2351
O ×2 at 0.8598 0.3416 0.2111
O ×2 at 0.1101 0.6762 0.2871
O ×2 at 0.3997 0.2410 0.2616
O ×2 at 0.7011 0.4363 0.3369
O ×2 at 0.8244 0.0497 0.3188
O ×2 at 0.4683 0.7856 0.3948
O ×2 at 0.8838 0.7095 0.4221
O ×2 at 0.4251 0.2588 0.4858
Volume 135.5 Å³ per formula unit, formation energy -511 kcal/mol

---

### PrTiFe11
Space group Imm2 (No. 44), 26 atoms in the conventional cell
Cell: a = 4.760 Å, b = 8.590 Å, c = 8.572 Å
Pr ×2 at 0.5000 0.0000 0.4946
Ti ×2 at 0.5000 0.0000 0.8679
Fe ×8 at 0.2510 0.2486 0.2489
Fe ×2 at 0.0000 0.0000 0.2664
Fe ×2 at 0.0000 0.0000 0.7285
Fe ×4 at 0.5000 0.2787 0.0010
Fe ×2 at 0.5000 0.0000 0.1444
Fe ×4 at 0.0000 0.8576 0.0002
Volume 175.3 Å³ per formula unit, formation energy -3 kcal/mol

---

### Sr3Ni
Space group Pm-3m (No. 221), 4 atoms in the conventional cell
Cell: a = 5.252 Å
Sr ×3 at 0.5000 0.0000 0.0000
Ni ×1 at 0.5000 0.5000 0.5000
Volume 144.9 Å³ per formula unit, formation energy 36 kcal/mol
Same arrangement of atoms: Ca3Lu, NaHo3, Y3Cd, CdAl3

---

### Na5Al3TaSiP5O24
Space group P1 (No. 1), 117 atoms in the conventional cell
Cell: a = 8.528 Å, b = 8.530 Å, c = 21.364 Å, α = 90.01 °, β = 90.00 °, γ = 119.87 °
Na: neighbours 6 to 8 O at 2.21–3.00 Å
Ta: neighbours 6 O at 1.86–2.02 Å
Al: neighbours 6 O at 1.78–2.08 Å
Si: neighbours 4 O at 1.57–1.67 Å
P: neighbours 4 O at 1.50–1.58 Å
O: neighbours 0 to 1 P at 1.50–1.58 Å, 0 to 1 Al at 1.78–2.08 Å, 0 to 3 Na at 2.21–3.00 Å, 0 to 1 Si at 1.57–1.67 Å, 0 to 1 Ta at 1.86–2.02 Å
Volume 449.2 Å³ per formula unit, formation energy -2561 kcal/mol

---

### Ti
Space group P6/mmm (No. 191), 3 atoms in the conventional cell
Cell: a = 4.591 Å, c = 2.836 Å
Ti ×1 at 0.0000 0.0000 0.0000
Ti ×2 at 0.3333 0.6667 0.5000
Volume 17.3 Å³ per formula unit, formation energy 0 kcal/mol
Same arrangement of atoms: Zr, Hf


# BaSrSmSbO6 polymorphs (±6 kJ/mol)

a) F-43m, 149.7 Å³ per formula unit, energy above the lowest 24.3 kJ/mol; a = 8.428 Å
   Ba: 12 O at 2.98 Å
   Sr: 12 O at 2.98 Å
   Sm: 6 O at 2.24 Å
   Sb: 6 O at 1.97 Å
   O: 1 Sb at 1.97 Å, 1 Sm at 2.24 Å, 2 Sr at 2.98 Å, 2 Ba at 2.98 Å
b) P-1, 147.8 Å³ per formula unit, energy above the lowest 0.0 kJ/mol; a = 5.934 Å, b = 5.943 Å, c = 8.382 Å, α = 89.7 °, β = 89.7 °, γ = 89.8 °
   Ba: 12 O at 2.72–3.48 Å
   Sr: 12 O at 2.58–3.37 Å
   Sm: 6 O at 2.26–2.29 Å
   Sb: 6 O at 1.98 Å
   O: 1 Sb at 1.98 Å, 1 Sm at 2.26–2.29 Å, 2 Ba at 2.72–3.48 Å, 2 Sr at 2.58–3.37 Å
c) P222, 148.1 Å³ per formula unit, energy above the lowest 2.5 kJ/mol; a = 8.375 Å, b = 8.405 Å, c = 8.413 Å
   Ba: 12 O at 2.72–3.37 Å
   Sr: 12 O at 2.57–3.38 Å
   Sm: 6 O at 2.25–2.29 Å
   Sb: 6 O at 1.97 Å
   O: 1 Sb at 1.97 Å, 1 Sm at 2.25–2.29 Å, 1 to 3 Ba at 2.72–3.37 Å, 1 to 3 Sr at 2.57–3.38 Å